# Relaxed crystal structures (calculated, ±0.03 eV/atom)

### Ag4V2O7
Space group Pbca (No. 61), 208 atoms in the conventional cell
Cell: a = 10.746 Å, b = 13.988 Å, c = 18.699 Å
V ×8 at 0.4859 0.7440 0.2590
V ×8 at 0.4837 0.4732 0.2550
V ×8 at 0.2585 0.7741 0.9992
V ×8 at 0.7573 0.0047 0.4980
Ag ×8 at 0.5093 0.6122 0.9197
Ag ×8 at 0.4971 0.3785 0.9176
Ag ×8 at 0.7230 0.5912 0.1754
Ag ×8 at 0.2498 0.3720 0.1681
Ag ×8 at 0.7531 0.8753 0.8351
Ag ×8 at 0.2433 0.8351 0.3373
Ag ×8 at 0.9993 0.3538 0.0911
Ag ×8 at 0.0138 0.6264 0.0882
O ×8 at 0.9635 0.8670 0.2075
O ×8 at 0.9191 0.7507 0.3235
O ×8 at 0.5962 0.1792 0.1805
O ×8 at 0.8575 0.2279 0.2597
O ×8 at 0.0644 0.4831 0.1675
O ×8 at 0.3264 0.4598 0.2691
O ×8 at 0.8192 0.5098 0.4176
O ×8 at 0.6640 0.1099 0.0002
O ×8 at 0.3327 0.2719 0.0740
O ×8 at 0.3751 0.6948 0.0017
O ×8 at 0.1760 0.7302 0.4213
O ×8 at 0.3408 0.9941 0.4309
O ×8 at 0.8700 0.4121 0.0060
O ×8 at 0.4889 0.0684 0.2969
Volume 175.7 Å³ per formula unit, formation energy -1.385 eV/atom

### Ag2WO4
Space group P2_1/c (No. 14), 56 atoms in the conventional cell
Cell: a = 5.875 Å, b = 10.848 Å, c = 13.351 Å, β = 116.08 °
Ag ×4 at 0.8332 0.7376 0.3217
Ag ×4 at 0.8112 0.2621 0.3222
Ag ×2 at 0.0000 0.5000 0.5000
Ag ×4 at 0.3252 0.4999 0.8251
Ag ×2 at 0.0000 0.5000 0.0000
W ×4 at 0.4770 0.2466 0.5004
W ×4 at 0.6454 0.5004 0.6459
O ×4 at 0.1934 0.1348 0.8885
O ×4 at 0.5835 0.8654 0.8882
O ×4 at 0.4509 0.0791 0.7624
O ×4 at 0.0744 0.9212 0.7622
O ×4 at 0.2312 0.3520 0.0003
O ×4 at 0.6522 0.0870 1.0000
O ×4 at 0.5283 0.3109 0.8856
O ×4 at 0.2422 0.6893 0.8850
Volume 95.5 Å³ per formula unit, formation energy -1.370 eV/atom

### AgYW2O8
Space group P1 (No. 1), 12 atoms in the conventional cell
Cell: a = 5.192 Å, b = 5.630 Å, c = 6.266 Å, α = 63.48 °, β = 69.12 °, γ = 87.92 °
Y ×1 at 0.9993 0.5014 0.4995
Ag ×1 at 0.5009 0.0022 0.4988
W ×1 at 0.2401 0.1805 0.0134
W ×1 at 0.7603 0.8191 0.9866
O ×1 at 0.2124 0.4884 0.7666
O ×1 at 0.2465 0.2847 0.2379
O ×1 at 0.1116 0.0406 0.7789
O ×1 at 0.3714 0.8045 0.1865
O ×1 at 0.7524 0.7157 0.7620
O ×1 at 0.7866 0.5102 0.2334
O ×1 at 0.8892 0.9570 0.2225
O ×1 at 0.6293 0.1956 0.8141
Volume 151.5 Å³ per formula unit, formation energy -2.391 eV/atom

### AgZn2WO6
Space group P1 (No. 1), 10 atoms in the conventional cell
Cell: a = 5.050 Å, b = 5.463 Å, c = 5.524 Å, α = 63.89 °, β = 63.79 °, γ = 89.62 °
Zn ×1 at 0.3127 0.8046 0.4581
Zn ×1 at 0.7178 0.3149 0.4660
Ag ×1 at 0.4977 0.4851 0.0057
W ×1 at 0.0045 0.9822 0.0044
O ×1 at 0.6779 0.1534 0.2163
O ×1 at 0.2330 0.7570 0.8567
O ×1 at 0.3322 0.2532 0.8569
O ×1 at 0.9476 0.1528 0.6677
O ×1 at 0.9720 0.7715 0.3977
O ×1 at 0.6233 0.6618 0.2178
Volume 119.4 Å³ per formula unit, formation energy -1.553 eV/atom

### AgZn2WO6
Space group C2/m (No. 12), 20 atoms in the conventional cell
Cell: a = 10.140 Å, b = 5.399 Å, c = 4.963 Å, β = 118.38 °
Zn ×4 at 0.7495 0.5000 0.6720
Ag ×2 at 0.5000 0.0000 0.5000
W ×2 at 0.5000 0.5000 0.0000
O ×8 at 0.5985 0.7487 0.3198
O ×4 at 0.8328 0.0000 0.0554
Volume 119.5 Å³ per formula unit, formation energy -1.557 eV/atom

### AgYO2
Space group P6_3/mmc (No. 194), 8 atoms in the conventional cell
Cell: a = 3.494 Å, c = 12.353 Å
Y ×2 at 0.0000 0.0000 0.0000
Ag ×2 at 0.3333 0.6667 0.2500
O ×4 at 0.3333 0.6667 0.0842
Volume 65.3 Å³ per formula unit, formation energy -2.552 eV/atom

### AgY3O5
Space group R3m (No. 160), 81 atoms in the conventional cell
Cell: a = 7.223 Å, c = 27.338 Å
Y ×9 at 0.1626 0.3251 0.3379
Y ×9 at 0.8481 0.6961 0.4447
Y ×9 at 0.1518 0.3037 0.5570
Ag ×3 at 0.6667 0.3333 0.3505
Ag ×3 at 0.6667 0.3333 0.5583
Ag ×3 at 0.3333 0.6667 0.4672
O ×3 at 0.6667 0.3333 0.4333
O ×3 at 0.6667 0.3333 0.6354
O ×3 at 0.3333 0.6667 0.5488
O ×3 at 0.0000 0.0000 0.3864
O ×3 at 0.0000 0.0000 0.4857
O ×3 at 0.0000 0.0000 0.5942
O ×9 at 0.1691 0.3381 0.6480
O ×9 at 0.8266 0.6533 0.5268
O ×9 at 0.1867 0.3734 0.4186
Volume 137.2 Å³ per formula unit, formation energy -2.947 eV/atom

### AgYO3
Space group Cm (No. 8), 10 atoms in the conventional cell
Cell: a = 10.581 Å, b = 4.061 Å, c = 3.504 Å, β = 97.95 °
Y ×2 at 0.6593 0.5000 0.0150
Ag ×2 at 0.4538 0.0000 0.3785
O ×2 at 0.2889 0.0000 0.5838
O ×2 at 0.5973 0.0000 0.0775
O ×2 at 0.5003 0.5000 0.4452
Volume 74.6 Å³ per formula unit, formation energy -1.774 eV/atom


# AgO2 polymorphs (±7 meV/atom)

A) Cc, 37.4 Å³ per formula unit, relative energy 8 meV/atom; a = 7.327 Å, b = 7.445 Å, c = 6.203 Å, β = 117.9 °
   Ag (0.870, 0.621, 0.999): 6 O at 2.25–2.39 Å
   Ag (0.878, 0.872, 0.501): 6 O at 2.24–2.48 Å
   O (0.652, 0.555, 0.579): 1 O at 1.39 Å, 3 Ag at 2.29–2.39 Å
   O (0.595, 0.709, 0.436): 1 O at 1.39 Å, 3 Ag at 2.25–2.48 Å
   O (0.734, 0.878, 0.054): 1 O at 1.38 Å, 3 Ag at 2.24–2.46 Å
   O (0.021, 0.377, 0.931): 1 O at 1.38 Å, 3 Ag at 2.27–2.37 Å
B) Pnnm, 37.4 Å³ per formula unit, relative energy 0 meV/atom; a = 4.127 Å, b = 5.213 Å, c = 3.478 Å
   Ag (0.000, 0.000, 0.000): 6 O at 2.26–2.34 Å
   O (0.866, 0.420, 0.000): 1 O at 1.38 Å, 3 Ag at 2.26–2.34 Å


# Solid-state reactions, energies at 0 K

3 Ag2O + Sc2S3 -> 3 Ag2S + Sc2O3   −839 ± 30 kJ/mol
3 CdF2 + 2 LaI3 -> 3 CdI2 + 2 LaF3   −603 ± 12 kJ/mol
3 LiF + LuBr3 -> 3 LiBr + LuF3   −90 ± 7 kJ/mol
6 NaF + Lu2Te3 -> 3 Na2Te + 2 LuF3   −112 ± 50 kJ/mol
3 CaS + 2 LuF3 -> 3 CaF2 + Lu2S3   −34 ± 30 kJ/mol
2 AgCl + MgS -> Ag2S + MgCl2   −82 ± 13 kJ/mol
Ca3N2 + Y2Se3 -> 3 CaSe + 2 YN   −617 ± 30 kJ/mol
2 Lu2Te3 + 3 HfF4 -> 4 LuF3 + 3 HfTe2   −247 ± 70 kJ/mol
6 SrO + Zr3N4 -> 2 Sr3N2 + 3 ZrO2   825 ± 60 kJ/mol
Li2Se + SrI2 -> 2 LiI + SrSe   −15 ± 17 kJ/mol